## Lowest-energy products of mixtures of solids, 0 K (calculated, from a machine-learned potential)

DyF3 + Re: no products of lower energy found
Gd2S3 + Yb2S3: no products of lower energy found
AlCl3 + Ta: no products of lower energy found
3 MnS + 2 Tm = 3 Mn + Tm2S3   -5.03 ± 0.3 eV
PtI2 + Co = Pt + CoI2   -0.56 ± 0.08 eV
TaF5 + YF3: no products of lower energy found

OsS2 + PtS: no products of lower energy found
3 PbO2 + 2 Mo = 2 Pb + MoO2 + PbMoO4   -829 ± 20 kJ/mol
GeCl4 + HCl: no products of lower energy found
Be3N2 + Li3N = 3 LiBeN   -95 ± 30 kJ/mol
GdBr3 + Rh: no products of lower energy found
4 Ag2Se + GeSe2 = Ag8GeSe6   -56 ± 40 kJ/mol
ZnS + CeS2: no products of lower energy found
RhI3 + CdI2: no products of lower energy found
Li2Se + Cr: no products of lower energy found
CdSe + Ir: no products of lower energy found

UTe3 + CrTe3: no products of lower energy found
2 VF5 + 4 CsF -> F2 + 2 Cs2VF6   -46 ± 9 kcal/mol
Co2S3 + ReS2: no products of lower energy found
FeS + SnS: no products of lower energy found
6 HBr + 2 Ga -> 3 H2 + 2 GaBr3   -98 ± 17 kcal/mol
CeN + SmN: no products of lower energy found

Eu2O3 + 2 Lu -> 2 Eu + Lu2O3   -60 ± 3 kcal/mol
TbBr3 + GeBr4: no products of lower energy found
PmCl3 + Ce -> Pm + CeCl3   -21 ± 2 kcal/mol
Co2S3 + 2 PbS2 -> S + 2 CoS2 + 2 PbS   -12 ± 9 kcal/mol
Y2S3 + Ac2S3: no products of lower energy found
Yb2S3 + U -> US + 2 YbS   -66 ± 12 kcal/mol
AlI3 + TlI3 -> I2 + TlAlI4   -6 ± 4 kcal/mol
2 PtO2 + Y2O3 -> Y2Pt2O7   -40 ± 4 kcal/mol